## Relaxed crystal structures (computed, machine-learned potential, ±1.2 kcal/mol per atom)

### PmSm
Space group P-6m2 (No. 187), 2 atoms in the conventional cell
Cell: a = 3.601 Å, c = 5.796 Å
Pm ×1 at 0.6667 0.3333 0.0000
Sm ×1 at 0.3333 0.6667 0.5000
Volume 65.1 Å³ per formula unit, formation energy 0 kcal/mol

### Rb6Sn2S7
Space group P2_12_12_1 (No. 19), 60 atoms in the conventional cell
Cell: a = 9.822 Å, b = 13.364 Å, c = 14.774 Å
Rb ×4 at 0.9346 0.6836 0.8809
Rb ×4 at 0.9716 0.3351 0.1891
Rb ×4 at 0.7237 0.3682 0.9337
Rb ×4 at 0.8489 0.9308 0.0877
Rb ×4 at 0.8579 0.8463 0.6447
Rb ×4 at 0.7547 0.3840 0.6217
Sn ×4 at 0.8797 0.1037 0.3814
Sn ×4 at 0.9232 0.1084 0.8631
S ×4 at 0.6109 0.7286 0.9344
S ×4 at 0.5955 0.8254 0.5097
S ×4 at 0.7050 0.7986 0.2578
S ×4 at 0.8449 0.6031 0.6788
S ×4 at 0.9785 0.9953 0.4903
S ×4 at 0.5220 0.9163 0.7380
S ×4 at 0.8679 0.9280 0.8631
Volume 484.8 Å³ per formula unit, formation energy -416 kcal/mol

### CaN2O10
Space group P1 (No. 1), 52 atoms in the conventional cell
Cell: a = 7.501 Å, b = 9.369 Å, c = 10.917 Å, α = 87.26 °, β = 79.01 °, γ = 76.19 °
Ca ×1 at 0.0099 0.8704 0.1498
Ca ×1 at 0.4583 0.4180 0.6707
Ca ×1 at 0.9872 0.1241 0.8479
Ca ×1 at 0.5341 0.5821 0.3286
N ×1 at 0.7966 0.7528 0.3605
N ×1 at 0.6168 0.3188 0.8888
N ×1 at 0.1975 0.2456 0.6389
N ×1 at 0.3832 0.6814 0.1084
N ×1 at 0.1578 0.1249 0.1180
N ×1 at 0.2170 0.6855 0.6112
N ×1 at 0.8404 0.8695 0.8806
N ×1 at 0.7788 0.3171 0.3884
O ×1 at 0.9140 0.8204 0.3728
O ×1 at 0.4568 0.3961 0.9004
O ×1 at 0.0856 0.1734 0.6255
O ×1 at 0.5431 0.6042 0.0982
O ×1 at 0.7577 0.7452 0.2514
O ×1 at 0.7155 0.2963 0.7778
O ×1 at 0.2295 0.2588 0.7493
O ×1 at 0.2802 0.6996 0.2184
O ×1 at 0.7132 0.6910 0.4479
O ×1 at 0.6894 0.2607 0.9770
O ×1 at 0.2825 0.3064 0.5516
O ×1 at 0.3144 0.7431 0.0200
O ×1 at 0.0356 0.1047 0.0556
O ×1 at 0.3591 0.6165 0.5322
O ×1 at 0.9640 0.8896 0.9418
O ×1 at 0.6342 0.3833 0.4670
O ×1 at 0.1915 0.0324 0.2024
O ×1 at 0.1943 0.6256 0.7173
O ×1 at 0.8055 0.9621 0.7964
O ×1 at 0.8002 0.3773 0.2824
O ×1 at 0.2340 0.2253 0.0927
O ×1 at 0.1170 0.7984 0.5837
O ×1 at 0.7643 0.7692 0.9068
O ×1 at 0.8824 0.2064 0.4162
O ×1 at 0.5682 0.0786 0.1958
O ×1 at 0.7927 0.6124 0.6906
O ×1 at 0.4327 0.9215 0.8038
O ×1 at 0.2044 0.3854 0.3076
O ×1 at 0.5999 0.9912 0.1062
O ×1 at 0.8883 0.5052 0.6240
O ×1 at 0.4012 0.0114 0.8914
O ×1 at 0.1090 0.4926 0.3741
O ×1 at 0.0316 0.5409 0.0570
O ×1 at 0.5595 0.0179 0.5363
O ×1 at 0.0146 0.4834 0.9650
O ×1 at 0.4582 0.9874 0.4729
O ×1 at 0.7062 0.0787 0.2481
O ×1 at 0.6174 0.6226 0.7176
O ×1 at 0.2946 0.9192 0.7524
O ×1 at 0.3797 0.3754 0.2805
Volume 182.8 Å³ per formula unit, formation energy -189 kcal/mol

### Sr3MnN3
Space group P6_3/m (No. 176), 14 atoms in the conventional cell
Cell: a = 7.623 Å, c = 5.253 Å
Sr ×6 at 0.6379 0.7255 0.7500
Mn ×2 at 0.3333 0.6667 0.2500
N ×6 at 0.8837 0.5750 0.7500
Volume 132.2 Å³ per formula unit, formation energy -119 kcal/mol

### ZrAu2Al
Space group Fm-3m (No. 225), 16 atoms in the conventional cell
Cell: a = 6.561 Å
Zr ×4 at 0.5000 0.5000 0.5000
Al ×4 at 0.0000 0.0000 0.0000
Au ×8 at 0.7500 0.7500 0.7500
Volume 70.6 Å³ per formula unit, formation energy -50 kcal/mol

### MgWO2
Space group P1 (No. 1), 16 atoms in the conventional cell
Cell: a = 2.884 Å, b = 7.701 Å, c = 8.107 Å, α = 92.70 °, β = 93.18 °, γ = 96.33 °
Mg ×1 at 0.7218 0.9978 0.3234
Mg ×1 at 0.2737 0.0705 0.7357
Mg ×1 at 0.3856 0.3005 0.0607
Mg ×1 at 0.9860 0.7001 0.9843
W ×1 at 0.3943 0.6852 0.6204
W ×1 at 0.0398 0.6256 0.3144
W ×1 at 0.8562 0.3999 0.7107
W ×1 at 0.3042 0.3495 0.4519
O ×1 at 0.7981 0.1675 0.5593
O ×1 at 0.4271 0.5563 0.8388
O ×1 at 0.9476 0.4760 0.1086
O ×1 at 0.2283 0.8614 0.4485
O ×1 at 0.9831 0.8348 0.7664
O ×1 at 0.5407 0.7712 0.1622
O ×1 at 0.2571 0.1630 0.2584
O ×1 at 0.8229 0.2013 0.8819
Volume 44.6 Å³ per formula unit, formation energy -190 kcal/mol

### MgCo6O6F6
Space group P1 (No. 1), 19 atoms in the conventional cell
Cell: a = 4.775 Å, b = 4.899 Å, c = 8.808 Å, α = 90.86 °, β = 90.18 °, γ = 91.32 °
Mg ×1 at 0.0136 0.5423 0.5110
Co ×1 at 0.9608 0.9831 0.0001
Co ×1 at 0.0242 0.0349 0.7014
Co ×1 at 0.9800 0.0522 0.3061
Co ×1 at 0.4776 0.5442 0.8401
Co ×1 at 0.5036 0.4979 0.1710
Co ×1 at 0.4727 0.2076 0.5036
O ×1 at 0.7703 0.1887 0.1664
O ×1 at 0.8399 0.1677 0.5102
O ×1 at 0.2783 0.3576 0.6692
O ×1 at 0.2784 0.3410 0.3470
O ×1 at 0.6833 0.6856 0.9933
O ×1 at 0.2017 0.8428 0.8365
F ×1 at 0.7461 0.2005 0.8331
F ×1 at 0.2519 0.3275 0.9995
F ×1 at 0.7832 0.6868 0.3464
F ×1 at 0.7535 0.6931 0.6641
F ×1 at 0.2220 0.8285 0.1747
F ×1 at 0.2590 0.8595 0.5120
Volume 206.0 Å³ per formula unit, formation energy -769 kcal/mol

### Sr3Bi3N5
Space group P-1 (No. 2), 22 atoms in the conventional cell
Cell: a = 6.284 Å, b = 6.674 Å, c = 10.545 Å, α = 97.67 °, β = 95.36 °, γ = 91.44 °
Sr ×2 at 0.7329 0.5736 0.4223
Sr ×2 at 0.6461 0.2689 0.0603
Sr ×2 at 0.7041 0.1346 0.7271
Bi ×2 at 0.8447 0.7940 0.1017
Bi ×2 at 0.7449 0.0739 0.4054
Bi ×2 at 0.1933 0.3194 0.2254
N ×2 at 0.9064 0.1048 0.2313
N ×2 at 0.8781 0.2934 0.5502
N ×2 at 0.5765 0.6472 0.1631
N ×2 at 0.4284 0.2479 0.3723
N ×2 at 0.2954 0.0926 0.0733
Volume 218.0 Å³ per formula unit, formation energy -10 kcal/mol